## Relaxed crystal structures (computed, from a machine-learned potential, ±5 kJ/mol per atom)

TaSe2
Space group P-1 (No. 2), 39 atoms in the conventional cell
Cell: a = 8.687 Å, b = 9.365 Å, c = 11.110 Å, α = 74.71 °, β = 77.26 °, γ = 87.61 °
Ta ×1 at 0.0000 0.0000 0.0000
Ta ×2 at 0.2133 0.7178 0.0691
Ta ×2 at 0.7189 0.0695 0.2138
Ta ×2 at 0.9315 0.7868 0.2832
Ta ×2 at 0.1505 0.4865 0.3616
Ta ×2 at 0.4882 0.3616 0.1520
Ta ×2 at 0.6405 0.8492 0.5132
Se ×2 at 0.9184 0.7170 0.0804
Se ×2 at 0.6944 0.0140 0.0068
Se ×2 at 0.9905 0.9405 0.7819
Se ×2 at 0.6234 0.7929 0.3090
Se ×2 at 0.7705 0.2460 0.7070
Se ×2 at 0.2221 0.6436 0.8557
Se ×2 at 0.8574 0.5003 0.3972
Se ×2 at 0.4817 0.3416 0.9338
Se ×2 at 0.3227 0.8764 0.5557
Se ×2 at 0.1765 0.4209 0.1583
Se ×2 at 0.4028 0.1022 0.2507
Se ×2 at 0.0808 0.1932 0.4763
Se ×2 at 0.5530 0.5721 0.6278
Volume 65.4 Å³ per formula unit, formation energy −270 kJ/mol

Ti17CuP12
Space group P2/m (No. 10), 120 atoms in the conventional cell
Cell: a = 9.350 Å, b = 3.420 Å, c = 55.702 Å, β = 90.17 °
Ti: neighbours 4 to 6 P at 2.41–2.71 Å, 0 to 2 Cu at 2.72–2.75 Å, 8 to 10 Ti at 2.77–3.71 Å
Cu: neighbours 4 P at 2.45–2.77 Å, 8 Ti at 2.72–2.75 Å
P: neighbours 7 to 8 Ti at 2.41–2.71 Å, 0 to 1 Cu at 2.45–2.77 Å
Volume 445.3 Å³ per formula unit, formation energy −3407 kJ/mol

Ca2Co3O8
Space group P-1 (No. 2), 13 atoms in the conventional cell
Cell: a = 4.896 Å, b = 5.740 Å, c = 6.110 Å, α = 62.73 °, β = 72.64 °, γ = 89.96 °
Ca ×2 at 0.6716 0.7230 0.5478
Co ×1 at 0.5000 0.0000 0.0000
Co ×2 at 0.0049 0.7436 0.0006
O ×2 at 0.0354 0.4078 0.2043
O ×2 at 0.0967 0.9083 0.1928
O ×2 at 0.3944 0.3180 0.8083
O ×2 at 0.3869 0.8777 0.8002
Volume 143.8 Å³ per formula unit, formation energy −2230 kJ/mol

Mg3FeAl8Si6
Space group P-62m (No. 189), 18 atoms in the conventional cell
Cell: a = 6.718 Å, c = 7.604 Å
Mg ×3 at 0.0000 0.4250 0.5000
Al ×4 at 0.3333 0.6667 0.2161
Al ×3 at 0.6426 0.6426 0.0000
Al ×1 at 0.0000 0.0000 0.5000
Fe ×1 at 0.0000 0.0000 0.0000
Si ×6 at 0.2448 0.2448 0.7667
Volume 297.2 Å³ per formula unit, formation energy 99 kJ/mol